## Relaxed crystal structures (calculated, ±0.7 kcal/mol per atom)

### AgCr2S4
Space group C2/m (No. 12), 14 atoms in the conventional cell
Cell: a = 13.526 Å, b = 3.443 Å, c = 5.860 Å, β = 114.13 °
Cr ×4 at 0.7444 0.5000 0.7244; neighbours 6 S at 2.35–2.42 Å
Ag ×2 at 0.0000 0.5000 0.0000; neighbours 6 S at 2.63–2.68 Å
S ×4 at 0.6343 0.0000 0.4758; neighbours 3 Cr at 2.35–2.38 Å, 1 Ag at 2.63 Å
S ×4 at 0.6501 0.5000 0.9908; neighbours 3 Cr at 2.39–2.42 Å, 2 Ag at 2.68 Å
Volume 124.5 Å³ per formula unit, formation energy -102 kcal/mol

### AgCr2S4
Space group Pmm2 (No. 25), 28 atoms in the conventional cell
Cell: a = 6.731 Å, b = 12.976 Å, c = 5.896 Å
Cr ×2 at 0.0000 0.2485 0.0103; neighbours 6 S at 2.36–2.40 Å
Cr ×2 at 0.5000 0.2512 0.0066; neighbours 6 S at 2.37–2.40 Å
Cr ×4 at 0.2323 0.2496 0.5026; neighbours 6 S at 2.33–2.41 Å
Ag ×1 at 0.0000 0.0000 0.3458; neighbours 6 S at 2.70 Å
Ag ×1 at 0.5000 0.5000 0.6328; neighbours 6 S at 2.60–2.80 Å
Ag ×1 at 0.0000 0.5000 0.9659; neighbours 6 S at 2.66–2.84 Å
Ag ×1 at 0.5000 0.0000 0.9525; neighbours 6 S at 2.59–2.84 Å
S ×4 at 0.2508 0.3536 0.8352; neighbours 3 Cr at 2.37–2.40 Å, 2 Ag at 2.66–2.80 Å
S ×4 at 0.7514 0.1441 0.1735; neighbours 3 Cr at 2.36–2.40 Å, 2 Ag at 2.71–2.84 Å
S ×2 at 0.0000 0.1423 0.6796; neighbours 3 Cr at 2.34–2.39 Å, 1 Ag at 2.70 Å
S ×2 at 0.5000 0.3471 0.3476; neighbours 3 Cr at 2.37–2.38 Å, 1 Ag at 2.60 Å
S ×2 at 0.0000 0.3588 0.3344; neighbours 3 Cr at 2.33–2.39 Å, 1 Ag at 2.84 Å
S ×2 at 0.5000 0.1521 0.6670; neighbours 3 Cr at 2.38–2.41 Å, 1 Ag at 2.59 Å
Volume 128.7 Å³ per formula unit, formation energy -97 kcal/mol